Relaxed crystal structures (computed, machine-learned potential, ±0.03 eV per atom)

### Ti2Nb2Sb3O14
Space group C2 (No. 5), 84 atoms in the conventional cell
Cell: a = 39.577 Å, b = 4.823 Å, c = 5.531 Å, β = 93.14 °
Ti ×4 at 0.2205 0.2584 0.4342
Ti ×4 at 0.2784 0.3064 0.0837
Nb ×4 at 0.0750 0.2244 0.6286
Nb ×4 at 0.4254 0.2315 0.8764
Sb ×4 at 0.3526 0.2036 0.4712
Sb ×4 at 0.1551 0.3141 0.0316
Sb ×2 at 0.5000 0.2760 0.5000
Sb ×2 at 0.0000 0.1783 0.0000
O ×4 at 0.0286 0.0547 0.6852
O ×4 at 0.4717 0.3955 0.8180
O ×4 at 0.1779 0.4587 0.3454
O ×4 at 0.3224 0.0938 0.1534
O ×4 at 0.2023 0.0343 0.6397
O ×4 at 0.3018 0.5478 0.8760
O ×4 at 0.2607 0.0638 0.3707
O ×4 at 0.2386 0.5123 0.1159
O ×4 at 0.4412 0.9457 0.6174
O ×4 at 0.0582 0.4975 0.8822
O ×4 at 0.4112 0.4252 0.5499
O ×4 at 0.0920 0.0142 0.9479
O ×4 at 0.1225 0.3880 0.6853
O ×4 at 0.3797 0.0524 0.8146
Volume 263.5 Å³ per formula unit, formation energy -50.07 eV per formula unit

---

### CdCu2SiSe4
Space group Pmn2_1 (No. 31), 16 atoms in the conventional cell
Cell: a = 7.959 Å, b = 6.790 Å, c = 6.538 Å
Cd ×2 at 0.0000 0.8499 0.6232
Cu ×4 at 0.2471 0.6776 0.1323
Si ×2 at 0.0000 0.1779 0.1229
Se ×2 at 0.0000 0.8562 0.0258
Se ×2 at 0.0000 0.2052 0.4709
Se ×4 at 0.2716 0.6582 0.4988
Volume 176.7 Å³ per formula unit, formation energy -4.29 eV per formula unit

---

### Dy2VO5
Space group P2_1/c (No. 14), 32 atoms in the conventional cell
Cell: a = 9.094 Å, b = 7.049 Å, c = 6.685 Å, β = 94.75 °
Dy ×4 at 0.8491 0.3518 0.9559
Dy ×4 at 0.5254 0.3804 0.2353
V ×4 at 0.8104 0.8987 0.9583
O ×4 at 0.3966 0.6187 0.0918
O ×4 at 0.7788 0.0854 0.7646
O ×4 at 0.6102 0.8592 0.9582
O ×4 at 0.8825 0.0664 0.1369
O ×4 at 0.8970 0.6748 0.9838
Volume 106.8 Å³ per formula unit, formation energy -27.12 eV per formula unit